Crystal structures of U2Pt2In (computed, ±0.8 kcal/mol)

1) P4/mbm, 108.9 Å³ per formula unit, relative energy 0.0 kcal/mol; a = 7.654 Å, c = 3.716 Å
   U (0.328, 0.172, 0.000): 6 Pt at 2.83–2.99 Å, 4 In at 3.39 Å, 7 U at 3.71–4.01 Å
   In (0.000, 0.000, 0.500): 4 Pt at 3.00 Å, 8 U at 3.39 Å
   Pt (0.131, 0.369, 0.500): 6 U at 2.83–2.99 Å, 1 Pt at 2.84 Å, 2 In at 3.00 Å
2) P4_2/mnm, 108.3 Å³ per formula unit, relative energy 0.0 kcal/mol; a = 7.682 Å, c = 7.345 Å
   U (0.318, 0.682, 0.500): 6 Pt at 2.85–2.96 Å, 4 In at 3.36 Å, 7 U at 3.68–4.20 Å
   U (0.841, 0.841, 0.500): 6 Pt at 2.82–3.00 Å, 4 In at 3.42 Å, 7 U at 3.45–4.20 Å
   In (0.000, 0.500, 0.250): 4 Pt at 3.01 Å, 8 U at 3.36–3.42 Å
   Pt (0.132, 0.868, 0.228): 6 U at 2.82–3.00 Å, 2 Pt at 2.86–3.35 Å, 2 In at 3.01 Å


Crystal structures of U2RuSi3 (±0.9 kcal/mol)

A) Pmm2, 108.6 Å³ per formula unit, energy above the lowest 4.2 kcal/mol; a = 3.704 Å, b = 4.157 Å, c = 7.052 Å
   U (0.000, 0.500, 0.004): 2 Ru at 2.97 Å, 10 Si at 2.99–3.04 Å, 8 U at 3.70–4.16 Å
   U (0.000, 0.000, 0.497): 8 Si at 3.00–3.04 Å, 4 Ru at 3.01 Å, 8 U at 3.70–4.16 Å
   Si (0.500, 0.000, 0.832): 3 Si at 2.33–2.37 Å, 6 U at 3.00–3.04 Å
   Si (0.500, 0.000, 0.163): 1 Si at 2.33 Å, 2 Ru at 2.40 Å, 6 U at 3.00 Å
   Si (0.500, 0.500, 0.671): 2 Si at 2.37 Å, 1 Ru at 2.38 Å, 6 U at 2.99–3.04 Å
   Ru (0.500, 0.500, 0.333): 3 Si at 2.38–2.40 Å, 6 U at 2.97–3.01 Å

B) P6/mmm, 110.4 Å³ per formula unit, energy above the lowest 0.0 kcal/mol; a = 8.140 Å, c = 3.847 Å
   U (0.000, 0.000, 0.000): 12 Si at 3.02 Å, 8 U at 3.85–4.07 Å
   U (0.500, 0.500, 0.000): 4 Ru at 3.04 Å, 8 Si at 3.05 Å, 8 U at 3.85–4.07 Å
   Si (0.835, 0.165, 0.500): 2 Si at 2.33 Å, 1 Ru at 2.37 Å, 6 U at 3.02–3.05 Å
   Ru (0.667, 0.333, 0.500): 3 Si at 2.37 Å, 6 U at 3.04 Å